# Relaxed crystal structure (computed, ±3 kJ/mol per atom)

### Na5OsO6
Space group C2/m (No. 12), 24 atoms in the conventional cell
Cell: a = 5.623 Å, b = 9.686 Å, c = 5.535 Å, β = 110.50 °
Na ×4 at 0.0000 0.3314 0.0000; neighbours 6 O at 2.30–2.35 Å
Na ×4 at 0.0000 0.8228 0.5000; neighbours 6 O at 2.30–2.53 Å
Na ×2 at 0.0000 0.5000 0.5000; neighbours 6 O at 2.27–2.74 Å
Os ×2 at 0.0000 0.0000 0.0000; neighbours 6 O at 1.85–1.93 Å
O ×4 at 0.7005 0.5000 0.7978; neighbours 1 Os at 1.85 Å, 5 Na at 2.33–2.74 Å
O ×8 at 0.2881 0.6404 0.7822; neighbours 1 Os at 1.93 Å, 5 Na at 2.27–2.53 Å
Volume 141.2 Å³ per formula unit, formation energy −1820 kJ/mol

* * *

# Relaxed crystal structure (±1.2 kcal/mol per atom)

### TmCo4B4
Space group P4_2/nmc (No. 137), 18 atoms in the conventional cell, origin choice 2
Cell: a = 4.983 Å, c = 6.933 Å
Tm ×2 at 0.7500 0.2500 0.2500; neighbours 12 Co at 2.80–2.95 Å, 12 B at 2.86 Å
Co ×8 at 0.0035 0.7500 0.1130; neighbours 5 B at 2.04–2.09 Å, 6 Co at 2.46–2.94 Å, 3 Tm at 2.80–2.95 Å
B ×8 at 0.5753 0.7500 0.4081; neighbours 1 B at 1.74 Å, 5 Co at 2.04–2.09 Å, 3 Tm at 2.86 Å
Volume 86.1 Å³ per formula unit, formation energy -97 kcal/mol